# Crystal structures (calculated, ±1.2 kcal/mol per atom)

ZnMnFe4O8
Space group F-43m (No. 216), 56 atoms in the conventional cell
Cell: a = 8.444 Å
Mn ×4 at 0.2500 0.2500 0.7500
Zn ×4 at 0.5000 0.0000 0.0000
Fe ×16 at 0.8750 0.1250 0.8750
O ×16 at 0.6126 0.8874 0.6126
O ×16 at 0.1355 0.8645 0.6355
Volume 150.5 Å³ per formula unit, formation energy -584 kcal/mol

MnFe2P
Space group Fm-3m (No. 225), 16 atoms in the conventional cell
Cell: a = 5.578 Å
Mn ×4 at 0.0000 0.0000 0.0000
Fe ×8 at 0.7500 0.7500 0.7500
P ×4 at 0.5000 0.0000 0.0000
Volume 43.4 Å³ per formula unit, formation energy -17 kcal/mol